Reaction energies between solids at 0 K (computed)

3 BaS + La2Se3 → 3 BaSe + La2S3   -56 ± 30 kJ/mol
2 Ag3N + 3 CdO → 3 Ag2O + Cd3N2   257 ± 50 kJ/mol
2 LiF + BeBr2 → 2 LiBr + BeF2   -131 ± 5 kJ/mol
Rb2Te + MgO → Rb2O + MgTe   412 ± 14 kJ/mol